Relaxed crystal structures (computed, ±0.7 kcal/mol per atom)

### CaP2O6
Space group P2_1/c (No. 14), 72 atoms in the conventional cell
Cell: a = 6.963 Å, b = 7.697 Å, c = 16.889 Å, β = 90.33 °
Ca ×4 at 0.4812 0.8646 0.6720
Ca ×4 at 0.0247 0.3871 0.8964
P ×4 at 0.3591 0.6998 0.9632
P ×4 at 0.8710 0.0003 0.8051
P ×4 at 0.2810 0.9914 0.8555
P ×4 at 0.7669 0.7849 0.4115
O ×4 at 0.0744 0.1617 0.5340
O ×4 at 0.7396 0.5947 0.8432
O ×4 at 0.3201 0.5553 0.9068
O ×4 at 0.4425 0.5667 0.3055
O ×4 at 0.0913 0.5531 0.3085
O ×4 at 0.4186 0.2423 0.5370
O ×4 at 0.2775 0.3237 0.3815
O ×4 at 0.2651 0.6232 0.4336
O ×4 at 0.7970 0.9090 0.8838
O ×4 at 0.3041 0.6773 0.0472
O ×4 at 0.8414 0.3104 0.3176
O ×4 at 0.7990 0.5804 0.2312
Volume 113.1 Å³ per formula unit, formation energy -592 kcal/mol

### Ca3P2O8
Space group Pm (No. 6), 13 atoms in the conventional cell
Cell: a = 5.153 Å, b = 7.161 Å, c = 5.183 Å, β = 115.29 °
Ca ×1 at 0.3472 0.5000 0.7342
Ca ×2 at 0.0059 0.7720 0.0228
P ×1 at 0.3513 0.0000 0.6474
P ×1 at 0.6441 0.5000 0.3453
O ×1 at 0.2511 0.0000 0.3226
O ×1 at 0.6801 0.0000 0.7973
O ×2 at 0.2364 0.8198 0.7262
O ×2 at 0.7069 0.3298 0.2108
O ×1 at 0.3129 0.5000 0.2672
O ×1 at 0.8035 0.5000 0.6785
Volume 172.9 Å³ per formula unit, formation energy -951 kcal/mol

### CaPO4
Space group P2_1/c (No. 14), 24 atoms in the conventional cell
Cell: a = 6.573 Å, b = 6.712 Å, c = 8.375 Å, β = 127.84 °
Ca ×4 at 0.8196 0.3656 0.7340
P ×4 at 0.7044 0.8574 0.8049
O ×4 at 0.4282 0.7853 0.6035
O ×4 at 0.8122 0.0076 0.7406
O ×4 at 0.8690 0.6726 0.8969
O ×4 at 0.6354 0.9447 0.9347
Volume 72.9 Å³ per formula unit, formation energy -361 kcal/mol

### CaP4O11
Space group P2_1/c (No. 14), 64 atoms in the conventional cell
Cell: a = 8.544 Å, b = 12.637 Å, c = 12.070 Å, β = 132.87 °
Ca ×4 at 0.9939 0.4727 0.7641
P ×4 at 0.0018 0.2132 0.9079
P ×4 at 0.3473 0.3325 0.7284
P ×4 at 0.6529 0.3438 0.3969
P ×4 at 0.6404 0.9958 0.3304
O ×4 at 0.0030 0.3953 0.3654
O ×4 at 0.9698 0.1939 0.3227
O ×4 at 0.7786 0.6095 0.2518
O ×4 at 0.7137 0.4078 0.5207
O ×4 at 0.7711 0.9691 0.2962
O ×4 at 0.2740 0.5129 0.0167
O ×4 at 0.5452 0.0945 0.7477
O ×4 at 0.5014 0.9011 0.7722
O ×4 at 0.4909 0.2460 0.8552
O ×4 at 0.8324 0.2220 0.9278
O ×4 at 0.2206 0.2349 0.0818
Volume 238.8 Å³ per formula unit, formation energy -962 kcal/mol